# Crystal structure (computed, ±3 kJ/mol per atom)

### Mo3WTe4Se2S2
Space group P3m1 (No. 156), 12 atoms in the conventional cell
Cell: a = 3.355 Å, c = 34.978 Å
Te ×1; neighbours 3 Mo at 2.69 Å
Te ×1; neighbours 3 Mo at 2.69 Å
Te ×1; neighbours 3 Mo at 2.69 Å
Te ×1; neighbours 3 Mo at 2.69 Å
Mo ×1; neighbours 6 Te at 2.69 Å, 6 Mo at 3.36 Å
Mo ×1; neighbours 6 S at 2.45 Å
Mo ×1; neighbours 6 Te at 2.69 Å, 6 Mo at 3.36 Å
W ×1; neighbours 6 Se at 2.54 Å
Se ×1; neighbours 3 W at 2.54 Å
Se ×1; neighbours 3 W at 2.54 Å
S ×1; neighbours 3 Mo at 2.45 Å
S ×1; neighbours 3 Mo at 2.45 Å
Volume 341.0 Å³ per formula unit, formation energy −564 kJ/mol


# Crystal structures (±0.03 eV per atom)

### MoW3Te4Se2S2
Space group P3m1 (No. 156), 12 atoms in the conventional cell
Cell: a = 3.352 Å, c = 36.871 Å
Te ×1 at 0.0000 0.0000 0.3280; neighbours 3 W at 2.69 Å
Te ×1 at 0.3333 0.6667 0.4206; neighbours 3 Mo at 2.69 Å
Te ×1 at 0.3333 0.6667 0.5218; neighbours 3 Mo at 2.69 Å
Te ×1 at 0.0000 0.0000 0.2265; neighbours 3 W at 2.69 Å
Mo ×1 at 0.0000 0.0000 0.4712; neighbours 6 Te at 2.69 Å, 6 Mo at 3.35 Å
W ×1 at 0.0000 0.0000 0.0988; neighbours 6 S at 2.45 Å
W ×1 at 0.3333 0.6667 0.2772; neighbours 6 Te at 2.69 Å, 6 W at 3.35 Å
W ×1 at 0.3333 0.6667 0.6556; neighbours 6 Se at 2.54 Å
Se ×1 at 0.0000 0.0000 0.7002; neighbours 3 W at 2.54 Å
Se ×1 at 0.0000 0.0000 0.6109; neighbours 3 W at 2.54 Å
S ×1 at 0.3333 0.6667 0.0580; neighbours 3 W at 2.45 Å
S ×1 at 0.3333 0.6667 0.1397; neighbours 3 W at 2.45 Å
Volume 358.8 Å³ per formula unit, formation energy -5.05 eV per formula unit

### MoW3Te2Se4S2
Space group P3m1 (No. 156), 12 atoms in the conventional cell
Cell: a = 3.296 Å, c = 34.740 Å
Te ×1 at 0.3333 0.6667 0.0416; neighbours 3 Mo at 2.68 Å, 6 Te at 3.30 Å
Te ×1 at 0.3333 0.6667 0.1502; neighbours 3 Mo at 2.68 Å, 6 Te at 3.30 Å
Mo ×1 at 0.0000 0.0000 0.0958; neighbours 6 Te at 2.68 Å, 6 Mo at 3.30 Å
W ×1 at 0.0000 0.0000 0.4670; neighbours 6 Se at 2.53 Å
W ×1 at 0.3333 0.6667 0.2868; neighbours 6 S at 2.44 Å
W ×1 at 0.3333 0.6667 0.6532; neighbours 6 Se at 2.53 Å
Se ×1 at 0.0000 0.0000 0.7011; neighbours 3 W at 2.53 Å
Se ×1 at 0.3333 0.6667 0.4191; neighbours 3 W at 2.53 Å
Se ×1 at 0.3333 0.6667 0.5149; neighbours 3 W at 2.53 Å
Se ×1 at 0.0000 0.0000 0.6053; neighbours 3 W at 2.53 Å
S ×1 at 0.0000 0.0000 0.3306; neighbours 3 W at 2.44 Å
S ×1 at 0.0000 0.0000 0.2430; neighbours 3 W at 2.44 Å
Volume 326.9 Å³ per formula unit, formation energy -6.75 eV per formula unit

### MoW3Te4Se2S2
Space group P3m1 (No. 156), 12 atoms in the conventional cell
Cell: a = 3.352 Å, c = 36.253 Å
Te ×1 at 0.3333 0.6667 0.3402; neighbours 3 W at 2.69 Å
Te ×1 at 0.6667 0.3333 0.0397; neighbours 3 Mo at 2.68 Å
Te ×1 at 0.6667 0.3333 0.1426; neighbours 3 Mo at 2.69 Å
Te ×1 at 0.3333 0.6667 0.2369; neighbours 3 W at 2.69 Å
Mo ×1 at 0.3333 0.6667 0.0911; neighbours 6 Te at 2.68 Å, 6 Mo at 3.35 Å
W ×1 at 0.3333 0.6667 0.4758; neighbours 6 Se at 2.54 Å
W ×1 at 0.6667 0.3333 0.2885; neighbours 6 Te at 2.69 Å, 6 W at 3.35 Å
W ×1 at 0.6667 0.3333 0.6475; neighbours 6 S at 2.45 Å
Se ×1 at 0.6667 0.3333 0.4304; neighbours 3 W at 2.54 Å
Se ×1 at 0.6667 0.3333 0.5212; neighbours 3 W at 2.54 Å
S ×1 at 0.3333 0.6667 0.6890; neighbours 3 W at 2.45 Å
S ×1 at 0.3333 0.6667 0.6059; neighbours 3 W at 2.45 Å
Volume 352.8 Å³ per formula unit, formation energy -5.03 eV per formula unit